# Polymorphs of Cu3Mo2H2O10 (computed, machine-learned potential, ±7 meV/atom)

1) P2_1/c, 208.2 Å³ per formula unit, energy above the lowest 0 meV/atom
   Cu: 6 O at 1.93–2.47 Å
   Mo: 4 O at 1.74–1.78 Å
   H: 1 O at 0.97 Å
   O: 0 to 1 Mo at 1.74–1.78 Å, 1 to 3 Cu at 1.93–2.47 Å, 0 to 1 H at 0.97 Å

2) P-1, 205.5 Å³ per formula unit, energy above the lowest 1 meV/atom
   Cu: 6 O at 1.93–2.43 Å
   Mo: 4 O at 1.75–1.79 Å
   H: 1 O at 0.97 Å
   O: 0 to 1 H at 0.97 Å, 1 to 3 Cu at 1.93–2.43 Å, 0 to 1 Mo at 1.75–1.79 Å